Crystal structures (calculated, machine-learned potential, ±5 kJ/mol per atom)

### InSn3
Space group P6_3/mmc (No. 194), 8 atoms in the conventional cell
Cell: a = 6.609 Å, c = 5.495 Å
In ×2 at 0.6667 0.3333 0.2500; neighbours 12 Sn at 3.30–3.35 Å
Sn ×6 at 0.3324 0.1662 0.7500; neighbours 8 Sn at 3.30–3.34 Å, 4 In at 3.30–3.35 Å
Volume 103.9 Å³ per formula unit, formation energy 24 kJ/mol
Same arrangement of atoms: LiCu3, TcRh3, MgAu3, CsK3

---

### In3Sn
Space group C2/m (No. 12), 8 atoms in the conventional cell
Cell: a = 5.585 Å, b = 3.402 Å, c = 11.175 Å, β = 104.34 °
In ×4 at 0.2561 0.0000 0.7494; neighbours 9 In at 3.27–3.40 Å, 3 Sn at 3.27–3.45 Å
In ×2 at 0.0000 0.5000 0.5000; neighbours 12 In at 3.27–3.40 Å
Sn ×2 at 0.0000 0.0000 0.0000; neighbours 6 Sn at 3.27–3.40 Å, 6 In at 3.27–3.45 Å
Volume 102.9 Å³ per formula unit, formation energy 8 kJ/mol

---

### InSnTe2
Space group R-3m (No. 166), 12 atoms in the conventional cell
Cell: a = 4.385 Å, c = 21.596 Å
In ×3 at 0.3333 0.6667 0.6667; neighbours 6 Te at 3.10 Å
Sn ×3 at 0.0000 0.0000 0.5000; neighbours 6 Te at 3.12 Å
Te ×6 at 0.6667 0.3333 0.5842; neighbours 3 In at 3.10 Å, 3 Sn at 3.12 Å
Volume 119.9 Å³ per formula unit, formation energy -119 kJ/mol
Same arrangement of atoms: PbSnS2, LiGdSe2, LiCoO2, Sr2HN

---

### Tl2InSn
Space group Amm2 (No. 38), 8 atoms in the conventional cell
Cell: a = 5.247 Å, b = 3.246 Å, c = 12.699 Å
Tl ×2 at 0.0000 0.0000 0.4450; neighbours 3 In at 3.24–3.51 Å, 6 Tl at 3.25–3.59 Å, 4 Sn at 3.41 Å
Tl ×2 at 0.5000 0.5000 0.3008; neighbours 6 Tl at 3.25–3.59 Å, 3 Sn at 3.28–3.47 Å, 4 In at 3.39 Å
In ×2 at 0.0000 0.0000 0.1902; neighbours 2 Sn at 3.11 Å, 7 Tl at 3.24–3.51 Å, 2 In at 3.25 Å
Sn ×2 at 0.5000 0.5000 0.5590; neighbours 2 In at 3.11 Å, 2 Sn at 3.25 Å, 7 Tl at 3.28–3.47 Å
Volume 108.1 Å³ per formula unit, formation energy 12 kJ/mol

---

### TmIn2Sn
Space group P4/mmm (No. 123), 4 atoms in the conventional cell
Cell: a = 4.477 Å, c = 4.742 Å
Tm ×1 at 0.5000 0.5000 0.0000; neighbours 4 Sn at 3.17 Å, 8 In at 3.26 Å, 6 Tm at 4.48–4.74 Å
In ×2 at 0.0000 0.5000 0.5000; neighbours 4 In at 3.17 Å, 4 Tm at 3.26 Å, 4 Sn at 3.26 Å
Sn ×1 at 0.0000 0.0000 0.0000; neighbours 4 Tm at 3.17 Å, 8 In at 3.26 Å
Volume 95.0 Å³ per formula unit, formation energy -195 kJ/mol
Same arrangement of atoms: GdPd2Pt, CePd2Pt

---

### Y2In3Sn3
Space group Pmmm (No. 47), 8 atoms in the conventional cell
Cell: a = 4.599 Å, b = 4.739 Å, c = 8.961 Å
Y ×2 at 0.0000 0.0000 0.2470; neighbours 6 Sn at 3.19–3.24 Å, 6 In at 3.28–3.30 Å, 6 Y at 4.43–4.74 Å
In ×2 at 0.5000 0.5000 0.2534; neighbours 2 In at 3.19 Å, 6 Sn at 3.23–3.28 Å, 4 Y at 3.30 Å
In ×1 at 0.0000 0.5000 0.5000; neighbours 4 In at 3.19 Å, 4 Y at 3.28 Å, 4 Sn at 3.30 Å
Sn ×1 at 0.0000 0.5000 0.0000; neighbours 4 In at 3.23 Å, 4 Y at 3.24 Å, 4 Sn at 3.30 Å
Sn ×1 at 0.5000 0.0000 0.5000; neighbours 4 Y at 3.23 Å, 8 In at 3.24–3.30 Å
Sn ×1 at 0.5000 0.0000 0.0000; neighbours 4 Y at 3.19 Å, 4 In at 3.28 Å, 4 Sn at 3.30 Å
Volume 195.3 Å³ per formula unit, formation energy -401 kJ/mol